Crystal structures (computed, ±0.05 eV/atom)

TiO
Space group P6_3/mmc (No. 194), 4 atoms in the conventional cell
Cell: a = 2.824 Å, c = 5.520 Å
Ti ×2 at 0.3333 0.6667 0.2500; neighbours 6 O at 2.14 Å, 6 Ti at 2.82 Å
O ×2 at 0.0000 0.0000 0.0000; neighbours 6 Ti at 2.14 Å
Volume 19.1 Å³ per formula unit, formation energy -2.676 eV/atom

---

ScHfOs2
Space group Fm-3m (No. 225), 16 atoms in the conventional cell
Cell: a = 6.421 Å
Hf ×4 at 0.5000 0.5000 0.5000; neighbours 8 Os at 2.78 Å, 6 Sc at 3.21 Å
Sc ×4 at 0.5000 0.0000 0.5000; neighbours 8 Os at 2.78 Å, 6 Hf at 3.21 Å
Os ×8 at 0.2500 0.2500 0.2500; neighbours 4 Hf at 2.78 Å, 4 Sc at 2.78 Å, 6 Os at 3.21 Å
Volume 66.2 Å³ per formula unit, formation energy -0.544 eV/atom

---

Mg6WSb
Space group Amm2 (No. 38), 16 atoms in the conventional cell
Cell: a = 5.009 Å, b = 6.152 Å, c = 10.403 Å
Mg ×4 at 0.0000 0.2444 0.0811; neighbours 2 W at 2.99–3.05 Å, 8 Mg at 3.01–3.15 Å, 2 Sb at 3.11 Å
Mg ×2 at 0.0000 0.5000 0.8347; neighbours 10 Mg at 3.01–3.09 Å, 2 W at 3.08 Å
Mg ×4 at 0.5000 0.2375 0.9148; neighbours 2 Sb at 2.91–3.14 Å, 8 Mg at 2.92–3.23 Å, 2 W at 3.02 Å
Mg ×2 at 0.5000 0.5000 0.6677; neighbours 10 Mg at 3.01–3.06 Å, 2 Sb at 3.08 Å
Sb ×2 at 0.5000 0.5000 0.1733; neighbours 10 Mg at 2.91–3.14 Å, 2 W at 3.00 Å
W ×2 at 0.0000 0.5000 0.3325; neighbours 10 Mg at 2.99–3.08 Å, 2 Sb at 3.00 Å
Volume 160.3 Å³ per formula unit, formation energy 0.187 eV/atom

---

Li6MnV3P6O24
Space group C2 (No. 5), 160 atoms in the conventional cell
Cell: a = 11.447 Å, b = 12.434 Å, c = 12.511 Å, β = 114.05 °
Li ×4 at 0.5139 0.5268 0.2450; neighbours 4 O at 2.11–2.36 Å
Li ×2 at 0.5000 0.1963 0.0000; neighbours 4 O at 2.03–2.23 Å
Li ×4 at 0.4767 0.9883 0.1255; neighbours 5 O at 2.08–2.42 Å
Li ×2 at 0.5000 0.2037 0.5000; neighbours 6 O at 2.00–2.44 Å
Li ×4 at 0.4973 0.7846 0.2476; neighbours 6 O at 2.10–2.34 Å
Li ×4 at 0.4812 0.9942 0.6299; neighbours 5 O at 2.10–2.29 Å
Li ×2 at 0.5000 0.4638 0.0000; neighbours 6 O at 2.29–2.33 Å
Li ×2 at 0.5000 0.4674 0.5000; neighbours 6 O at 2.29–2.41 Å
Mn ×4 at 0.2127 0.8413 0.9367; neighbours 6 O at 1.92–2.24 Å
V ×4 at 0.2155 0.1618 0.1931; neighbours 6 O at 1.93–2.12 Å
V ×4 at 0.2161 0.1633 0.6953; neighbours 6 O at 1.92–2.10 Å
V ×4 at 0.2166 0.8391 0.4416; neighbours 6 O at 1.92–2.11 Å
P ×4 at 0.4987 0.2095 0.2506; neighbours 4 O at 1.53 Å
P ×4 at 0.2289 0.1022 0.9404; neighbours 4 O at 1.50–1.55 Å
P ×4 at 0.2370 0.8995 0.1891; neighbours 4 O at 1.50–1.56 Å
P ×4 at 0.2339 0.1033 0.4435; neighbours 4 O at 1.50–1.57 Å
P ×4 at 0.2376 0.8996 0.6918; neighbours 4 O at 1.50–1.57 Å
P ×2 at 0.5000 0.7903 0.0000; neighbours 4 O at 1.53 Å
P ×2 at 0.5000 0.7936 0.5000; neighbours 4 O at 1.53–1.54 Å
O ×4 at 0.1680 0.1635 0.3261; neighbours 1 P at 1.54 Å, 1 V at 1.95 Å, 2 Li at 2.34–2.36 Å
O ×4 at 0.2160 0.1714 0.0380; neighbours 1 P at 1.55 Å, 1 V at 1.95 Å, 1 Mn at 2.24 Å
O ×4 at 0.5421 0.2834 0.3577; neighbours 1 P at 1.53 Å, 1 V at 1.97 Å, 1 Li at 2.25 Å
O ×4 at 0.1716 0.1706 0.8273; neighbours 1 P at 1.55 Å, 1 V at 1.92 Å, 1 Li at 2.27 Å
O ×4 at 0.4531 0.2763 0.1371; neighbours 1 P at 1.54 Å, 1 Mn at 1.92 Å, 1 Li at 2.23 Å
O ×4 at 0.1573 0.0025 0.1798; neighbours 1 P at 1.55 Å, 1 V at 2.08 Å, 2 Li at 2.13–2.29 Å
O ×4 at 0.3973 0.1329 0.2591; neighbours 1 P at 1.54 Å, 1 V at 1.93 Å, 1 Li at 2.29 Å
O ×4 at 0.1415 0.0025 0.9171; neighbours 1 P at 1.54 Å, 2 Li at 2.11–2.30 Å, 1 Mn at 2.14 Å
O ×4 at 0.2180 0.1787 0.5368; neighbours 1 P at 1.57 Å, 2 V at 2.00–2.11 Å
O ×4 at 0.1594 0.0034 0.6793; neighbours 1 P at 1.54 Å, 1 V at 2.08 Å, 1 Li at 2.29 Å
O ×4 at 0.3687 0.0792 0.9761; neighbours 1 P at 1.50 Å, 2 Li at 2.03–2.10 Å
O ×4 at 0.2227 0.8245 0.2832; neighbours 1 P at 1.56 Å, 2 V at 2.02–2.10 Å
O ×4 at 0.1690 0.8421 0.0701; neighbours 1 P at 1.54 Å, 1 Mn at 1.93 Å, 1 Li at 2.33 Å
O ×4 at 0.6026 0.1334 0.2465; neighbours 1 P at 1.54 Å, 1 V at 1.93 Å, 1 Li at 2.42 Å
O ×4 at 0.3766 0.9188 0.2205; neighbours 1 P at 1.50 Å, 3 Li at 2.10–2.14 Å
O ×4 at 0.1550 0.9987 0.4287; neighbours 1 P at 1.55 Å, 1 V at 2.09 Å, 2 Li at 2.23–2.32 Å
O ×4 at 0.3744 0.0854 0.4805; neighbours 1 P at 1.50 Å, 2 Li at 2.00–2.10 Å
O ×4 at 0.2233 0.8243 0.7869; neighbours 1 P at 1.57 Å, 1 Mn at 1.94 Å, 1 V at 2.12 Å
O ×4 at 0.1705 0.8375 0.5757; neighbours 1 P at 1.54 Å, 1 V at 1.95 Å, 2 Li at 2.41–2.44 Å
O ×4 at 0.3951 0.8662 0.0042; neighbours 1 P at 1.54 Å, 1 Mn at 1.93 Å, 1 Li at 2.08 Å
O ×4 at 0.3777 0.9166 0.7235; neighbours 1 P at 1.50 Å, 3 Li at 2.11–2.20 Å
O ×4 at 0.3965 0.8707 0.5050; neighbours 1 P at 1.54 Å, 1 V at 1.92 Å, 1 Li at 2.12 Å
O ×4 at 0.5413 0.7211 0.1107; neighbours 1 P at 1.53 Å, 1 V at 1.98 Å, 1 Li at 2.12 Å
O ×4 at 0.5429 0.7247 0.6105; neighbours 1 P at 1.53 Å, 1 V at 1.98 Å, 1 Li at 2.14 Å
Volume 406.5 Å³ per formula unit, formation energy -2.580 eV/atom